## Lowest-energy products of mixtures of solids, 0 K (calculated, from a machine-learned potential)

Al2Te3 + 2 Tb = 2 Al + Tb2Te3   -123 ± 6 kcal/mol
HoBr3 + CaBr2: no products of lower energy found
5 SnCl4 + 3 W = 3 SnCl2 + Sn2W3Cl14   -37 ± 13 kcal/mol
3 Hg2Cl2 + 2 Cr = 6 Hg + 2 CrCl3   -76 ± 6 kcal/mol
TcCl4 + 2 Ca = Tc + 2 CaCl2   -290 ± 3 kcal/mol
4 AuCl3 + 3 Ti = 4 Au + 3 TiCl4   -478 ± 9 kcal/mol
CaS + ReS2: no products of lower energy found
RbBr + Os: no products of lower energy found
BaSe + PtSe2: no products of lower energy found
Ag2O + IrO2: no products of lower energy found

Rb2Se + MoSe2: no products of lower energy found
3 NiI2 + 2 Sc -> 3 Ni + 2 ScI3   -169 ± 5 kcal/mol
TmBr3 + 3 Na -> Tm + 3 NaBr   -69 ± 3 kcal/mol
AsI3 + TbI3: no products of lower energy found

HfCl4 + Pt: no products of lower energy found
La2Te3 + Os: no products of lower energy found
2 NbBr5 + 5 Be -> 2 Nb + 5 BeBr2   -701 ± 30 kJ/mol